RYb3 (Fm-3m), R = La, Ce, Pr and Nd (computed, machine-learned potential, ±5 kJ/mol per atom)

| compound | a (Å) | volume per formula unit (Å³) | R–Yb distance (Å) | formation energy from the elements (kJ/mol) |
| --- | --- | --- | --- | --- |
| LaYb3 | 8.412 | 148.8 | 3.64 | 13 |
| CeYb3 | 8.358 | 145.9 | 3.62 | 21 |
| PrYb3 | 8.320 | 144.0 | 3.60 | 20 |
| NdYb3 | 8.304 | 143.1 | 3.60 | 21 |


LYb3 (I4/mmm), L = Mg, Ca and Ba (±1.2 kcal/mol per atom)

compound  a (Å)  c (Å)   L–Yb distance (Å)  energy of formation (kcal/mol)
MgYb3     5.230  10.124  3.64               1
CaYb3     5.481  10.913  3.87               2
BaYb3     5.730  11.181  4.00               2


QZn2N2 (P-3m1), Q = Ca, Sr and Ba (±0.05 eV/atom)

{"compound": "CaZn2N2", "a (Å)": "3.451", "c (Å)": "5.972", "volume per formula unit (Å³)": "61.6", "formation energy (eV/atom)": "-0.520"}
{"compound": "SrZn2N2", "a (Å)": "3.533", "c (Å)": "6.209", "volume per formula unit (Å³)": "67.1", "formation energy (eV/atom)": "-0.427"}
{"compound": "BaZn2N2", "a (Å)": "3.600", "c (Å)": "6.532", "volume per formula unit (Å³)": "73.3", "formation energy (eV/atom)": "-0.307"}


BaZnE4O8 (P-31m), E = V, Cr, Mn, Fe, Ni and Cu (±0.03 eV/atom)

- BaZnV4O8: a 5.378 Å, c 7.226 Å, volume per formula unit 181.0 Å³, E–O distance 1.86 Å, formation energy -2.318 eV/atom
- BaZnCr4O8: a 5.320 Å, c 7.137 Å, volume per formula unit 175.0 Å³, E–O distance 1.84 Å, formation energy -1.984 eV/atom
- BaZnMn4O8: a 5.368 Å, c 7.084 Å, volume per formula unit 176.8 Å³, E–O distance 1.85 Å, formation energy -1.939 eV/atom
- BaZnFe4O8: a 5.320 Å, c 7.165 Å, volume per formula unit 175.6 Å³, E–O distance 1.85 Å, formation energy -1.911 eV/atom
- BaZnNi4O8: a 5.223 Å, c 7.142 Å, volume per formula unit 168.7 Å³, E–O distance 1.82 Å, formation energy -1.252 eV/atom
- BaZnCu4O8: a 5.263 Å, c 7.033 Å, volume per formula unit 168.7 Å³, E–O distance 1.85 Å, formation energy -0.846 eV/atom